Relaxed crystal structures (computed, machine-learned potential, ±0.7 kcal/mol per atom)

Ba2CuV2F12
Space group P1 (No. 1), 17 atoms in the conventional cell
Cell: a = 5.299 Å, b = 6.892 Å, c = 7.362 Å, α = 65.12 °, β = 70.47 °, γ = 73.29 °
Ba ×1 at 0.2982 0.2058 0.2317; neighbours 12 F at 2.70–3.11 Å
Ba ×1 at 0.7118 0.7964 0.7622; neighbours 12 F at 2.68–3.19 Å
V ×1 at 0.4981 0.5026 0.5023; neighbours 6 F at 1.88–2.01 Å
V ×1 at 0.0499 0.7795 0.1624; neighbours 6 F at 1.88–1.99 Å
Cu ×1 at 0.9457 0.2276 0.8298; neighbours 6 F at 1.86–2.32 Å
F ×1 at 0.5356 0.2210 0.5047; neighbours 1 V at 1.89 Å, 2 Ba at 2.75–2.82 Å
F ×1 at 0.4770 0.7884 0.4886; neighbours 1 V at 1.90 Å, 2 Ba at 2.72–2.79 Å
F ×1 at 0.3908 0.6122 0.2345; neighbours 2 V at 1.95–2.01 Å, 2 Ba at 2.99–3.19 Å
F ×1 at 0.5952 0.3929 0.7671; neighbours 1 V at 1.96 Å, 1 Cu at 1.97 Å, 2 Ba at 3.00–3.11 Å
F ×1 at 0.8778 0.5190 0.3490; neighbours 2 V at 1.96–1.99 Å, 1 Ba at 2.81 Å
F ×1 at 0.1284 0.5076 0.6415; neighbours 1 V at 1.88 Å, 1 Cu at 2.12 Å, 1 Ba at 2.70 Å
F ×1 at 0.8322 0.3382 0.0431; neighbours 1 Cu at 1.88 Å, 3 Ba at 2.93–2.98 Å
F ×1 at 0.1730 0.6511 0.9600; neighbours 1 V at 1.89 Å, 3 Ba at 2.90–2.99 Å
F ×1 at 0.7352 0.9347 0.0642; neighbours 1 V at 1.89 Å, 1 Cu at 2.32 Å, 2 Ba at 2.81 Å
F ×1 at 0.2449 0.0226 0.9615; neighbours 1 V at 1.99 Å, 1 Cu at 2.01 Å, 2 Ba at 2.83–2.89 Å
F ×1 at 0.9827 0.9056 0.3591; neighbours 1 V at 1.88 Å, 2 Ba at 2.70 Å
F ×1 at 0.0238 0.0948 0.6385; neighbours 1 Cu at 1.86 Å, 2 Ba at 2.68–2.73 Å
Volume 226.5 Å³ per formula unit, formation energy −1312 kcal/mol

Na2CoO3
Space group P-1 (No. 2), 12 atoms in the conventional cell
Cell: a = 5.215 Å, b = 5.357 Å, c = 5.712 Å, α = 104.61 °, β = 100.98 °, γ = 113.34 °
Na ×1 at 0.5000 0.5000 0.5000; neighbours 6 O at 2.31–2.59 Å
Na ×1 at 0.0000 0.0000 0.0000; neighbours 6 O at 2.18–2.57 Å
Na ×2 at 0.8513 0.1673 0.4820; neighbours 6 O at 2.22–2.45 Å
Co ×2 at 0.3094 0.6429 0.0243; neighbours 5 O at 1.72–2.06 Å
O ×2 at 0.3140 0.3278 0.7953; neighbours 2 Co at 1.87–1.96 Å, 4 Na at 2.31–2.57 Å
O ×2 at 0.3945 0.9859 0.2191; neighbours 1 Co at 1.72 Å, 4 Na at 2.22–2.59 Å
O ×2 at 0.0424 0.4254 0.2052; neighbours 2 Co at 1.88–2.06 Å, 4 Na at 2.18–2.46 Å
Volume 67.0 Å³ per formula unit, formation energy −191 kcal/mol

Co2VBO5
Space group Pbam (No. 55), 36 atoms in the conventional cell
Cell: a = 9.303 Å, b = 12.294 Å, c = 2.999 Å
V ×4 at 0.2422 0.3871 0.0000; neighbours 6 O at 1.97–2.09 Å
Co ×2 at 0.0000 0.5000 0.5000; neighbours 6 O at 2.03–2.13 Å
Co ×4 at 0.0011 0.2208 0.5000; neighbours 6 O at 1.97–2.15 Å
Co ×2 at 0.0000 0.0000 0.0000; neighbours 6 O at 2.07–2.10 Å
B ×4 at 0.2717 0.1393 0.0000; neighbours 3 O at 1.38 Å
O ×4 at 0.1104 0.3579 0.5000; neighbours 2 Co at 1.97–2.03 Å, 2 V at 1.97 Å
O ×4 at 0.1237 0.1399 0.0000; neighbours 1 B at 1.38 Å, 3 Co at 2.07–2.13 Å
O ×4 at 0.3816 0.4210 0.5000; neighbours 2 V at 2.03 Å, 3 Co at 2.07–2.10 Å
O ×4 at 0.3454 0.2366 0.0000; neighbours 1 B at 1.38 Å, 1 V at 2.09 Å, 2 Co at 2.15 Å
O ×4 at 0.3472 0.0424 0.0000; neighbours 1 B at 1.38 Å, 1 V at 2.08 Å, 2 Co at 2.13 Å
Volume 85.8 Å³ per formula unit, formation energy −430 kcal/mol


Relaxed crystal structures (±0.05 eV per atom)

### Rb2TeBr6
Space group Fm-3m (No. 225), 36 atoms in the conventional cell
Cell: a = 10.629 Å
Rb ×8 at 0.2500 0.7500 0.7500; neighbours 12 Br at 3.76 Å
Te ×4 at 0.5000 0.0000 0.0000; neighbours 6 Br at 2.68 Å
Br ×24 at 0.0000 0.7476 0.5000; neighbours 1 Te at 2.68 Å, 4 Rb at 3.76 Å
Volume 300.2 Å³ per formula unit, formation energy -10.34 eV per formula unit
Same arrangement of atoms: Cs2TeI6, Rb2TcCl6, Cs2HfI6, Cs2IrCl6

---

### LaErO3
Space group Pnma (No. 62), 20 atoms in the conventional cell
Cell: a = 6.057 Å, b = 8.440 Å, c = 5.843 Å
La ×4 at 0.9487 0.7500 0.4842; neighbours 8 O at 2.37–3.07 Å
Er ×4 at 0.0000 0.5000 0.0000; neighbours 6 O at 2.22–2.26 Å
O ×8 at 0.6960 0.5673 0.1939; neighbours 2 Er at 2.22 Å, 3 La at 2.39–3.07 Å
O ×4 at 0.0573 0.7500 0.8740; neighbours 2 Er at 2.26 Å, 2 La at 2.37–2.51 Å
Volume 74.7 Å³ per formula unit, formation energy -19.18 eV per formula unit

---

### PbBiBS4
Space group P2_1 (No. 4), 14 atoms in the conventional cell
Cell: a = 5.912 Å, b = 6.232 Å, c = 9.153 Å, β = 108.09 °
Bi ×2 at 0.1806 0.2550 0.3507; neighbours 5 S at 2.57–3.25 Å
B ×2 at 0.6598 0.2507 0.6957; neighbours 3 S at 1.80 Å
Pb ×2 at 0.2433 0.3068 0.9459; neighbours 6 S at 2.76–3.54 Å
S ×2 at 0.8875 0.2413 0.0769; neighbours 1 Bi at 2.57 Å, 2 Pb at 2.76–2.81 Å
S ×2 at 0.5070 0.4968 0.7079; neighbours 1 B at 1.80 Å, 1 Bi at 2.63 Å, 1 Pb at 3.27 Å
S ×2 at 0.4909 0.5048 0.2850; neighbours 1 B at 1.81 Å, 1 Bi at 2.61 Å, 2 Pb at 3.24–3.54 Å
S ×2 at 0.9374 0.2454 0.6518; neighbours 1 B at 1.81 Å, 1 Pb at 2.76 Å, 2 Bi at 3.13–3.25 Å
Volume 160.3 Å³ per formula unit, formation energy -3.17 eV per formula unit

---

### Ag2H8C2N5S2ClO3
Space group P-1 (No. 2), 46 atoms in the conventional cell
Cell: a = 6.391 Å, b = 7.612 Å, c = 11.690 Å, α = 84.33 °, β = 83.33 °, γ = 77.80 °
Ag ×2 at 0.5725 0.6639 0.0680; neighbours 2 S at 2.48 Å, 2 Cl at 2.55–3.06 Å
Ag ×2 at 0.0145 0.6290 0.8402; neighbours 2 S at 2.43 Å, 2 Cl at 2.83–2.92 Å
H ×2 at 0.2620 0.5824 0.2631; neighbours 1 N at 1.01 Å
H ×2 at 0.5093 0.0255 0.6440; neighbours 1 N at 1.02 Å
H ×2 at 0.2327 0.9998 0.3121; neighbours 1 N at 1.01 Å
H ×2 at 0.7510 0.3001 0.4374; neighbours 1 N at 1.01 Å
H ×2 at 0.7708 0.0193 0.2247; neighbours 1 N at 1.02 Å
H ×2 at 0.7199 0.1194 0.0868; neighbours 1 N at 1.01 Å
H ×2 at 0.4954 0.2447 0.4623; neighbours 1 N at 1.02 Å
H ×2 at 0.2119 0.4250 0.3772; neighbours 1 N at 1.02 Å
C ×2 at 0.4566 0.0744 0.1909; neighbours 2 N at 1.32 Å, 1 S at 1.74 Å
C ×2 at 0.5243 0.4489 0.3401; neighbours 2 N at 1.32 Å, 1 S at 1.75 Å
S ×2 at 0.3003 0.4240 0.7364; neighbours 1 C at 1.75 Å, 2 Ag at 2.43–2.50 Å
S ×2 at 0.2769 0.1364 0.0862; neighbours 1 C at 1.74 Å, 2 Ag at 2.43–2.48 Å
N ×2 at 0.1173 0.1671 0.5613; neighbours 3 O at 1.25 Å
N ×2 at 0.6640 0.0758 0.1669; neighbours 2 H at 1.01 Å, 1 C at 1.32 Å
N ×2 at 0.3856 0.0180 0.2954; neighbours 2 H at 1.01 Å, 1 C at 1.32 Å
N ×2 at 0.5968 0.3200 0.4181; neighbours 2 H at 1.01 Å, 1 C at 1.32 Å
N ×2 at 0.3178 0.4861 0.3244; neighbours 2 H at 1.01 Å, 1 C at 1.32 Å
Cl ×2 at 0.1768 0.6599 0.0594; neighbours 4 Ag at 2.55–3.06 Å
O ×2 at 0.3140 0.1024 0.5394; neighbours 1 N at 1.26 Å
O ×2 at 0.0250 0.2857 0.4921; neighbours 1 N at 1.25 Å
O ×2 at 0.0186 0.1123 0.6514; neighbours 1 N at 1.25 Å
Volume 275.2 Å³ per formula unit, formation energy -6.94 eV per formula unit

---

### Rb2Nb3H11C5Cl6O8
Space group P-1 (No. 2), 70 atoms in the conventional cell
Cell: a = 9.385 Å, b = 9.960 Å, c = 12.039 Å, α = 67.81 °, β = 71.82 °, γ = 80.77 °
Rb ×2 at 0.6976 0.8613 0.8047; neighbours 5 O at 2.73–3.26 Å, 3 Cl at 3.34–3.58 Å
Rb ×2 at 0.2648 0.9757 0.9155; neighbours 9 O at 2.84–3.60 Å, 2 Cl at 3.61–3.71 Å
Nb ×2 at 0.0278 0.6335 0.5857; neighbours 1 O at 2.19 Å, 4 Cl at 2.46–2.48 Å
Nb ×2 at 0.1582 0.3515 0.5729; neighbours 1 O at 2.17 Å, 4 Cl at 2.46–2.47 Å
Nb ×2 at 0.8324 0.3989 0.6549; neighbours 1 O at 2.21 Å, 4 Cl at 2.46 Å
H ×2 at 0.9992 0.8786 0.8654; neighbours 1 O at 0.98 Å
H ×2 at 0.4103 0.6161 0.7995; neighbours 1 C at 1.09 Å
H ×2 at 0.3963 0.4809 0.9490; neighbours 1 C at 1.09 Å
H ×2 at 0.2420 0.6057 0.9208; neighbours 1 C at 1.09 Å
H ×2 at 0.2699 0.8030 0.6205; neighbours 1 C at 1.10 Å
H ×2 at 0.4385 0.1247 0.5154; neighbours 1 C at 1.10 Å
H ×2 at 0.5011 0.2672 0.7514; neighbours 1 C at 1.10 Å
H ×2 at 0.9398 0.6496 0.9302; neighbours 1 C at 1.09 Å
H ×2 at 0.9928 0.6667 0.0536; neighbours 1 C at 1.09 Å
H ×2 at 0.8009 0.6759 0.0609; neighbours 1 C at 1.09 Å
H ×2 at 0.3881 0.6738 0.0186; neighbours 1 O at 0.97 Å
C ×2 at 0.3642 0.5928 0.8993; neighbours 3 H at 1.09 Å, 1 O at 1.42 Å
C ×2 at 0.1633 0.8203 0.6861; neighbours 1 H at 1.10 Å, 2 O at 1.23–1.28 Å
C ×2 at 0.4206 0.1120 0.6136; neighbours 1 H at 1.10 Å, 2 O at 1.23–1.29 Å
C ×2 at 0.5345 0.2402 0.8374; neighbours 1 H at 1.10 Å, 2 O at 1.23–1.29 Å
C ×2 at 0.9122 0.7044 0.9982; neighbours 3 H at 1.09 Å, 1 O at 1.42 Å
Cl ×2 at 0.8337 0.5366 0.7870; neighbours 2 Nb at 2.46–2.48 Å, 1 Rb at 3.34 Å
Cl ×2 at 0.2219 0.4865 0.6839; neighbours 2 Nb at 2.46 Å
Cl ×2 at 0.9866 0.2046 0.7702; neighbours 2 Nb at 2.47 Å, 2 Rb at 3.61–3.71 Å
Cl ×2 at 0.2283 0.7798 0.4171; neighbours 2 Nb at 2.46 Å, 1 Rb at 3.58 Å
Cl ×2 at 0.8480 0.8333 0.5158; neighbours 2 Nb at 2.46 Å, 1 Rb at 3.42 Å
Cl ×2 at 0.3838 0.4460 0.4031; neighbours 2 Nb at 2.46 Å
O ×2 at 0.0457 0.7740 0.6826; neighbours 1 C at 1.28 Å, 1 Nb at 2.19 Å, 1 Rb at 3.26 Å
O ×2 at 0.1644 0.8818 0.7576; neighbours 1 C at 1.23 Å, 1 Rb at 2.85 Å
O ×2 at 0.3190 0.1967 0.6565; neighbours 1 C at 1.29 Å, 1 Nb at 2.17 Å, 1 Rb at 3.00 Å
O ×2 at 0.4968 0.0199 0.6756; neighbours 1 C at 1.23 Å, 2 Rb at 2.73–2.95 Å
O ×2 at 0.6584 0.2906 0.8262; neighbours 1 C at 1.29 Å, 1 Nb at 2.21 Å, 1 Rb at 3.43 Å
O ×2 at 0.4541 0.1649 0.9377; neighbours 1 C at 1.23 Å, 3 Rb at 2.91–3.45 Å
O ×2 at 0.9102 0.8581 0.9378; neighbours 1 H at 0.98 Å, 1 C at 1.42 Å, 3 Rb at 2.84–3.60 Å
O ×2 at 0.4248 0.6926 0.9296; neighbours 1 H at 0.97 Å, 1 C at 1.42 Å, 2 Rb at 2.95 Å
Volume 494.4 Å³ per formula unit, formation energy -39.63 eV per formula unit

---

### Li2Mn5Si4O14
Space group P-1 (No. 2), 25 atoms in the conventional cell
Cell: a = 5.460 Å, b = 7.454 Å, c = 7.861 Å, α = 112.77 °, β = 94.47 °, γ = 103.46 °
Li ×2 at 0.2281 0.1031 0.4592; neighbours 5 O at 1.92–2.38 Å
Mn ×1 at 0.0000 0.0000 0.0000; neighbours 4 O at 2.04–2.14 Å
Mn ×2 at 0.0976 0.3761 0.8252; neighbours 5 O at 2.03–2.32 Å
Mn ×2 at 0.6333 0.5789 0.7032; neighbours 5 O at 2.09–2.15 Å
Si ×2 at 0.5102 0.2136 0.8603; neighbours 4 O at 1.61–1.64 Å
Si ×2 at 0.7969 0.2123 0.3900; neighbours 4 O at 1.61–1.67 Å
O ×2 at 0.8791 0.1745 0.5720; neighbours 1 Si at 1.61 Å, 2 Li at 1.92–2.25 Å, 1 Mn at 2.03 Å
O ×2 at 0.8001 0.3214 0.9764; neighbours 1 Si at 1.61 Å, 2 Mn at 2.09–2.14 Å
O ×2 at 0.5302 0.0298 0.2593; neighbours 2 Si at 1.64–1.67 Å, 1 Li at 2.38 Å
O ×2 at 0.4300 0.3093 0.7174; neighbours 1 Si at 1.63 Å, 1 Li at 2.04 Å, 2 Mn at 2.11–2.14 Å
O ×2 at 0.0336 0.1872 0.2756; neighbours 1 Si at 1.64 Å, 2 Mn at 2.04–2.15 Å, 1 Li at 2.09 Å
O ×2 at 0.7086 0.4144 0.4311; neighbours 1 Si at 1.61 Å, 2 Mn at 2.09–2.14 Å
O ×2 at 0.2997 0.2429 0.9989; neighbours 1 Si at 1.64 Å, 3 Mn at 2.14–2.32 Å
Volume 281.8 Å³ per formula unit, formation energy -66.87 eV per formula unit